## Lowest-energy products of mixtures of solids, 0 K (calculated)

CsBr + Sc: no products of lower energy found

OsBr4 + BBr3: no products of lower energy found